## Crystal structures (computed, ±3 kJ/mol per atom)

### Rb2CdCl4
Space group I4/mmm (No. 139), 14 atoms in the conventional cell
Cell: a = 5.153 Å, c = 16.042 Å
Rb ×4 at 0.5000 0.5000 0.8601; neighbours 9 Cl at 3.20–3.66 Å
Cd ×2 at 0.5000 0.5000 0.5000; neighbours 6 Cl at 2.58 Å
Cl ×4 at 0.0000 0.5000 0.5000; neighbours 2 Cd at 2.58 Å, 4 Rb at 3.42 Å
Cl ×4 at 0.5000 0.5000 0.6609; neighbours 1 Cd at 2.58 Å, 5 Rb at 3.20–3.66 Å
Volume 213.0 Å³ per formula unit, formation energy -1287 kJ/mol

---

### Cd5S4Cl2
Space group Cm (No. 8), 22 atoms in the conventional cell
Cell: a = 14.183 Å, b = 4.210 Å, c = 9.610 Å, β = 99.48 °
Cd ×2 at 0.0546 0.5000 0.9249; neighbours 3 S at 2.51 Å, 1 Cl at 2.55 Å
Cd ×2 at 0.3318 0.5000 0.9893; neighbours 3 S at 2.47–2.50 Å, 1 Cl at 2.56 Å
Cd ×2 at 0.3536 0.5000 0.6164; neighbours 3 S at 2.46–2.49 Å, 2 Cl at 3.00 Å
Cd ×2 at 0.4512 0.0000 0.3325; neighbours 3 S at 2.54–2.68 Å, 2 Cl at 2.60 Å
Cd ×2 at 0.1828 0.0000 0.2721; neighbours 4 S at 2.51–2.60 Å
S ×2 at 0.4642 0.5000 0.8459; neighbours 4 Cd at 2.49–2.52 Å
S ×2 at 0.0940 0.5000 0.1898; neighbours 4 Cd at 2.51–2.63 Å
S ×2 at 0.3184 0.0000 0.1199; neighbours 4 Cd at 2.47–2.60 Å
S ×2 at 0.3115 0.0000 0.4886; neighbours 4 Cd at 2.46–2.68 Å
Cl ×2 at 0.1918 0.5000 0.7839; neighbours 3 Cd at 2.55–3.01 Å
Cl ×2 at 0.0241 0.0000 0.4683; neighbours 3 Cd at 2.60–3.00 Å
Volume 283.0 Å³ per formula unit, formation energy -948 kJ/mol